## Isostructural MSBr, M = Pr, Nd, Sm, Gd and Tb, P2_1/c (No. 14) (calculated, machine-learned potential, ±0.03 eV/atom)

| compound | a (Å) | b (Å) | c (Å) | β (°) | volume per formula unit (Å³) | M–S distance (Å) | energy of formation (eV/atom) |
| --- | --- | --- | --- | --- | --- | --- | --- |
| PrSBr | 6.941 | 7.055 | 6.875 | 99.4 | 83.0 | 2.79 | -2.321 |
| NdSBr | 6.918 | 7.013 | 6.851 | 99.7 | 81.9 | 2.78 | -2.316 |
| SmSBr | 6.858 | 6.955 | 6.806 | 99.7 | 80.0 | 2.76 | -2.287 |
| GdSBr | 6.772 | 6.897 | 6.770 | 99.4 | 78.0 | 2.74 | -2.273 |
| TbSBr | 6.718 | 6.876 | 6.746 | 99.3 | 76.9 | 2.72 | -2.276 |

## Mixtures of solids and their lowest-energy products at 0 K

SbBr3 + TcBr4: no products of lower energy found

IrF4 + Xe: no products of lower energy found

BeI2 + CeI3: no products of lower energy found

ScF3 + BiF3: no products of lower energy found

ZnTe + MnTe: no products of lower energy found

Ac2O3 + BeO: no products of lower energy found

SbBr3 + CoBr2: no products of lower energy found
Dy2Te3 + 6 K -> 2 Dy + 3 K2Te   -232 ± 40 kJ/mol
Rb2O + Sc2O3 -> 2 RbScO2   -109 ± 13 kJ/mol
AgI + Ir: no products of lower energy found
Ac2O3 + Y2O3: no products of lower energy found
Yb2S3 + 2 Rb -> Rb2S + 2 YbS   -284 ± 20 kJ/mol
YI3 + GeI2: no products of lower energy found
TlF3 + PrF3: no products of lower energy found
IrS2 + Hf -> Ir + HfS2   -382 ± 13 kJ/mol
21 NbCl5 + 35 Eu -> 6 Nb + 35 EuCl2 + 5 Nb3Cl7   -19012 ± 80 kJ/mol

## SbBr3 polymorphs (±7 meV/atom)

A) Pnma, 131.2 Å³ per formula unit, relative energy 0 meV/atom
   Sb: 3 Br at 2.52–2.53 Å
   Br: 1 Sb at 2.53 Å
   Br: 1 Sb at 2.52 Å
B) Pnma, 131.2 Å³ per formula unit, relative energy 8 meV/atom
   Sb: 3 Br at 2.52 Å
   Br: 1 Sb at 2.53 Å
   Br: 1 Sb at 2.52 Å